Crystal structures (computed, from a machine-learned potential, ±1.2 kcal/mol per atom)

BaCuSe2O6
Space group C2/c (No. 15), 40 atoms in the conventional cell
Cell: a = 7.988 Å, b = 5.145 Å, c = 15.794 Å, β = 90.90 °
Ba ×4 at 0.5000 0.5203 0.2500
Cu ×4 at 0.0000 0.0000 0.5000
Se ×8 at 0.6371 0.9951 0.4085
O ×8 at 0.5349 0.2852 0.4030
O ×8 at 0.4726 0.7858 0.4198
O ×8 at 0.6796 0.0434 0.8061
Volume 162.3 Å³ per formula unit, formation energy -357 kcal/mol

Mg2SnTaO6
Space group P1 (No. 1), 20 atoms in the conventional cell
Cell: a = 5.254 Å, b = 5.493 Å, c = 7.763 Å, α = 86.67 °, β = 89.60 °, γ = 88.63 °
Mg ×1 at 0.9977 0.9823 0.7918
Mg ×1 at 0.4913 0.4863 0.7810
Mg ×1 at 0.5050 0.5507 0.2936
Mg ×1 at 0.0041 0.0253 0.2974
Ta ×1 at 0.0022 0.5252 0.0180
Ta ×1 at 0.9834 0.4629 0.5215
Sn ×1 at 0.4944 0.0281 0.0060
Sn ×1 at 0.5091 0.9907 0.5351
O ×1 at 0.8366 0.7206 0.3830
O ×1 at 0.3268 0.5348 0.5400
O ×1 at 0.1009 0.1087 0.5550
O ×1 at 0.6721 0.3929 0.0554
O ×1 at 0.1486 0.4124 0.2269
O ×1 at 0.7173 0.2671 0.3971
O ×1 at 0.2894 0.7466 0.8997
O ×1 at 0.8541 0.8628 0.0418
O ×1 at 0.6469 0.1430 0.7785
O ×1 at 0.1914 0.2588 0.9084
O ×1 at 0.3618 0.9116 0.2321
O ×1 at 0.8670 0.5892 0.7378
Volume 111.8 Å³ per formula unit, formation energy -613 kcal/mol

LiMg6V
Space group P-6m2 (No. 187), 8 atoms in the conventional cell
Cell: a = 6.204 Å, c = 4.990 Å
Li ×1 at 0.0000 0.0000 0.5000
Mg ×3 at 0.6679 0.8339 0.0000
Mg ×3 at 0.9872 0.4936 0.5000
V ×1 at 0.6667 0.3333 0.0000
Volume 166.4 Å³ per formula unit, formation energy 24 kcal/mol